Crystal structures (computed, ±1.2 kcal/mol per atom)

Tm2AgHg
Space group Fm-3m (No. 225), 16 atoms in the conventional cell
Cell: a = 7.172 Å
Tm ×8 at 0.2500 0.2500 0.7500; neighbours 4 Hg at 3.11 Å, 4 Ag at 3.11 Å, 6 Tm at 3.59 Å
Ag ×4 at 0.0000 0.0000 0.0000; neighbours 8 Tm at 3.11 Å
Hg ×4 at 0.5000 0.5000 0.5000; neighbours 8 Tm at 3.11 Å
Volume 92.2 Å³ per formula unit, formation energy -44 kcal/mol
Same arrangement of atoms: LiMg2In, Eu2HgIn, Ca2ZnTl, Sr2PdAg

SrMg14BiO16
Space group Pm (No. 6), 32 atoms in the conventional cell
Cell: a = 4.119 Å, b = 8.224 Å, c = 10.731 Å, β = 90.22 °
Sr ×1 at 0.9943 0.5000 0.9626; neighbours 5 O at 2.36–2.67 Å
Mg ×1 at 0.0016 0.5000 0.4708; neighbours 5 O at 1.98–2.07 Å
Mg ×1 at 0.0031 0.0000 0.4826; neighbours 6 O at 1.99–2.13 Å
Mg ×2 at 0.4933 0.7525 0.0936; neighbours 5 O at 2.01–2.09 Å
Mg ×2 at 0.5019 0.7501 0.4811; neighbours 6 O at 2.06–2.18 Å
Mg ×1 at 0.5035 0.5000 0.6769; neighbours 5 O at 2.04–2.10 Å
Mg ×1 at 0.5047 0.0000 0.6819; neighbours 5 O at 2.06–2.11 Å
Mg ×1 at 0.4994 0.5000 0.2701; neighbours 6 O at 2.04–2.33 Å
Mg ×1 at 0.5027 0.0000 0.2828; neighbours 6 O at 2.06–2.18 Å
Mg ×2 at 0.0042 0.7517 0.6757; neighbours 5 O at 2.04–2.11 Å
Mg ×2 at 0.9991 0.7532 0.2786; neighbours 6 O at 2.04–2.27 Å
Bi ×1 at 0.9656 0.0000 0.9677; neighbours 4 O at 2.23–2.61 Å
O ×1 at 0.0039 0.5000 0.7138; neighbours 4 Mg at 2.10 Å, 1 Sr at 2.67 Å
O ×1 at 0.0052 0.0000 0.6809; neighbours 5 Mg at 2.04–2.13 Å
O ×1 at 0.9994 0.5000 0.2864; neighbours 5 Mg at 1.98–2.08 Å
O ×1 at 0.0030 0.0000 0.2969; neighbours 5 Mg at 1.99–2.07 Å
O ×2 at 0.5042 0.7485 0.6845; neighbours 5 Mg at 2.05–2.18 Å
O ×2 at 0.4993 0.7481 0.2810; neighbours 6 Mg at 2.01–2.15 Å
O ×1 at 0.4950 0.5000 0.0694; neighbours 3 Mg at 2.09–2.15 Å, 2 Sr at 2.36 Å
O ×1 at 0.5147 0.0000 0.0900; neighbours 3 Mg at 2.04–2.07 Å, 2 Bi at 2.28–2.61 Å
O ×1 at 0.5018 0.5000 0.4871; neighbours 6 Mg at 2.04–2.33 Å
O ×1 at 0.5032 0.0000 0.4856; neighbours 6 Mg at 2.06–2.18 Å
O ×2 at 0.9956 0.7628 0.0676; neighbours 3 Mg at 2.07–2.27 Å, 1 Bi at 2.23 Å, 1 Sr at 2.44 Å
O ×2 at 0.0020 0.7462 0.4853; neighbours 6 Mg at 2.03–2.22 Å
Volume 363.5 Å³ per formula unit, formation energy -2074 kcal/mol